Relaxed crystal structures (computed, machine-learned potential, ±0.7 kcal/mol per atom)

Al2Bi3O9
Space group Cm (No. 8), 28 atoms in the conventional cell
Cell: a = 5.604 Å, b = 4.621 Å, c = 13.370 Å, β = 90.06 °
Al ×2 at 0.5223 0.0000 0.6781
Al ×2 at 0.5199 0.0000 0.3234
Bi ×2 at 0.8815 0.0000 0.8762
Bi ×2 at 0.1322 0.0000 0.4998
Bi ×2 at 0.8776 0.0000 0.1262
O ×4 at 0.2693 0.2473 0.6529
O ×4 at 0.2669 0.2469 0.3458
O ×4 at 0.7187 0.7474 0.0003
O ×2 at 0.5246 0.0000 0.8141
O ×2 at 0.5118 0.0000 0.4976
O ×2 at 0.5211 0.0000 0.1864
Volume 173.1 Å³ per formula unit, formation energy -504 kcal/mol

AlBi12O20
Space group I23 (No. 197), 66 atoms in the conventional cell
Cell: a = 10.004 Å
Al ×2 at 0.5000 0.5000 0.5000
Bi ×24 at 0.8260 0.3153 0.9904
O ×8 at 0.1027 0.8973 0.1027
O ×24 at 0.1340 0.7456 0.5168
O ×8 at 0.3090 0.6910 0.3090
Volume 500.6 Å³ per formula unit, formation energy -1000 kcal/mol

Al2Bi2O7
Space group P1 (No. 1), 22 atoms in the conventional cell
Cell: a = 7.044 Å, b = 7.072 Å, c = 7.142 Å, α = 94.31 °, β = 115.25 °, γ = 117.18 °
Al ×1 at 0.6680 0.0558 0.8440
Al ×1 at 0.2072 0.0878 0.8253
Al ×1 at 0.7548 0.7169 0.7709
Al ×1 at 0.4124 0.2335 0.5115
Bi ×1 at 0.6926 0.5423 0.2893
Bi ×1 at 0.2157 0.6408 0.3182
Bi ×1 at 0.7765 0.0562 0.4037
Bi ×1 at 0.2409 0.6462 0.8740
O ×1 at 0.6581 0.4304 0.8047
O ×1 at 0.1178 0.0749 0.1792
O ×1 at 0.8439 0.3741 0.9132
O ×1 at 0.6761 0.2950 0.4363
O ×1 at 0.3487 0.3577 0.0141
O ×1 at 0.4671 0.0393 0.9603
O ×1 at 0.4904 0.5200 0.4659
O ×1 at 0.4288 0.9912 0.5519
O ×1 at 0.1694 0.1677 0.5807
O ×1 at 0.9841 0.8319 0.0954
O ×1 at 0.8657 0.0213 0.7392
O ×1 at 0.5355 0.7524 0.8059
O ×1 at 0.9465 0.1448 0.1519
O ×1 at 0.9998 0.7698 0.7144
Volume 134.8 Å³ per formula unit, formation energy -451 kcal/mol

Al10Bi6O27
Space group Pbam (No. 55), 86 atoms in the conventional cell
Cell: a = 8.265 Å, b = 23.107 Å, c = 5.670 Å
Al ×4 at 0.8178 0.2218 0.5000
Al ×4 at 0.8413 0.5508 0.5000
Al ×8 at 0.5030 0.1686 0.7458
Al ×4 at 0.5000 0.5000 0.7499
Bi ×4 at 0.6706 0.2820 0.0000
Bi ×4 at 0.6640 0.6122 0.0000
Bi ×4 at 0.6679 0.9452 0.0000
O ×4 at 0.9312 0.2824 0.0000
O ×4 at 0.9173 0.6201 0.0000
O ×4 at 0.9263 0.9537 0.0000
O ×4 at 0.9149 0.2878 0.5000
O ×4 at 0.9162 0.6219 0.5000
O ×4 at 0.8977 0.9584 0.5000
O ×8 at 0.3029 0.4555 0.7396
O ×8 at 0.3029 0.7872 0.7504
O ×8 at 0.3033 0.1284 0.7922
O ×4 at 0.9650 0.1644 0.5000
O ×2 at 0.0000 0.5000 0.5000
Volume 541.5 Å³ per formula unit, formation energy -2185 kcal/mol

AlBiO3
Space group Pna2_1 (No. 33), 20 atoms in the conventional cell
Cell: a = 5.472 Å, b = 5.476 Å, c = 9.687 Å
Al ×4 at 0.4232 0.0851 0.7322
Bi ×4 at 0.0566 0.0572 0.0232
O ×4 at 0.2003 0.3192 0.1571
O ×4 at 0.4128 0.0993 0.9134
O ×4 at 0.2908 0.8093 0.1742
Volume 72.6 Å³ per formula unit, formation energy -261 kcal/mol

AlBiO3
Space group R3m (No. 160), 15 atoms in the conventional cell
Cell: a = 5.354 Å, c = 6.689 Å
Al ×3 at 0.3333 0.6667 0.1712
Bi ×3 at 0.3333 0.6667 0.7316
O ×9 at 0.1607 0.3215 0.3102
Volume 55.4 Å³ per formula unit, formation energy -265 kcal/mol